## Crystal structure (calculated, from a machine-learned potential, ±0.03 eV per atom)

### SrCuSeF
Space group P4/nmm (No. 129), 8 atoms in the conventional cell, origin choice 2
Cell: a = 4.034 Å, c = 8.791 Å
Sr ×2 at 0.2500 0.2500 0.6604
Cu ×2 at 0.7500 0.2500 0.0000
Se ×2 at 0.7500 0.7500 0.8288
F ×2 at 0.2500 0.7500 0.5000
Volume 71.5 Å³ per formula unit, formation energy -9.29 eV per formula unit

---

## Crystal structure (±3 kJ/mol per atom)

### CuSn3F6
Space group P1 (No. 1), 10 atoms in the conventional cell
Cell: a = 4.119 Å, b = 6.812 Å, c = 7.176 Å, α = 61.76 °, β = 73.35 °, γ = 89.78 °
Cu ×1 at 0.9426 0.2864 0.9185; neighbours 1 F at 2.15 Å
Sn ×1 at 0.7317 0.2082 0.3336; neighbours 5 F at 2.12–2.35 Å
Sn ×1 at 0.4029 0.8191 0.9987; neighbours 4 F at 2.00–2.23 Å
Sn ×1 at 0.5580 0.4911 0.6848; neighbours 3 F at 2.06–2.54 Å
F ×1 at 0.5624 0.1232 0.6747; neighbours 3 Sn at 2.12–2.54 Å
F ×1 at 0.7151 0.5364 0.3656; neighbours 2 Sn at 2.06–2.35 Å
F ×1 at 0.1888 0.2143 0.4204; neighbours 2 Sn at 2.15 Å
F ×1 at 0.6383 0.8432 0.5235; neighbours 2 Sn at 2.09–2.17 Å
F ×1 at 0.3316 0.0184 0.1362; neighbours 1 Sn at 2.00 Å
F ×1 at 0.9286 0.9595 0.9438; neighbours 1 Cu at 2.15 Å, 2 Sn at 2.22 Å
Volume 167.9 Å³ per formula unit, formation energy -1894 kJ/mol